## Crystal structure (computed, ±0.7 kcal/mol per atom)

### Mn3Fe2WP6O24
Space group P1 (No. 1), 36 atoms in the conventional cell
Cell: a = 8.382 Å, b = 8.482 Å, c = 8.549 Å, α = 60.71 °, β = 61.58 °, γ = 61.24 °
Mn ×1 at 0.3512 0.3504 0.3555; neighbours 6 O at 2.05–2.37 Å
Mn ×1 at 0.1442 0.1489 0.1465; neighbours 6 O at 1.86–2.19 Å
Mn ×1 at 0.6508 0.6440 0.6458; neighbours 6 O at 2.03–2.27 Å
Fe ×1 at 0.0011 0.0084 0.0047; neighbours 6 O at 2.04–2.41 Å
Fe ×1 at 0.5024 0.5024 0.5035; neighbours 6 O at 2.01–2.07 Å
P ×1 at 0.0555 0.7532 0.4459; neighbours 4 O at 1.48–1.62 Å
P ×1 at 0.4418 0.0531 0.7433; neighbours 4 O at 1.48–1.63 Å
P ×1 at 0.7451 0.4452 0.0609; neighbours 4 O at 1.48–1.61 Å
P ×1 at 0.2540 0.5380 0.9474; neighbours 4 O at 1.49–1.61 Å
P ×1 at 0.5435 0.9522 0.2459; neighbours 4 O at 1.49–1.62 Å
P ×1 at 0.9512 0.2513 0.5482; neighbours 4 O at 1.49–1.62 Å
W ×1 at 0.8529 0.8548 0.8549; neighbours 6 O at 1.83–1.98 Å
O ×1 at 0.4915 0.9084 0.6648; neighbours 1 P at 1.48 Å, 1 Mn at 2.03 Å
O ×1 at 0.6782 0.4828 0.9104; neighbours 1 P at 1.48 Å, 1 Mn at 2.05 Å
O ×1 at 0.9086 0.6853 0.4729; neighbours 1 P at 1.48 Å, 1 Mn at 2.04 Å
O ×1 at 0.0791 0.9164 0.2565; neighbours 1 P at 1.53 Å, 1 Mn at 1.95 Å, 1 Fe at 2.21 Å
O ×1 at 0.9724 0.8290 0.6197; neighbours 1 P at 1.62 Å, 1 W at 1.84 Å
O ×1 at 0.2483 0.6049 0.4626; neighbours 1 P at 1.52 Å, 1 Fe at 2.01 Å, 1 Mn at 2.37 Å
O ×1 at 0.2499 0.0665 0.8990; neighbours 1 P at 1.52 Å, 1 Fe at 2.04 Å, 1 Mn at 2.19 Å
O ×1 at 0.4566 0.2487 0.6026; neighbours 1 P at 1.52 Å, 1 Fe at 2.05 Å, 1 Mn at 2.29 Å
O ×1 at 0.1671 0.3907 0.0026; neighbours 1 P at 1.51 Å, 1 Mn at 1.86 Å
O ×1 at 0.5975 0.4581 0.2510; neighbours 1 P at 1.52 Å, 1 Fe at 2.07 Å, 1 Mn at 2.27 Å
O ×1 at 0.0932 0.7447 0.9085; neighbours 1 P at 1.61 Å, 1 W at 1.95 Å, 1 Fe at 2.41 Å
O ×1 at 0.3976 0.0174 0.1528; neighbours 1 P at 1.51 Å, 1 Mn at 1.88 Å
O ×1 at 0.6127 0.9741 0.8304; neighbours 1 P at 1.63 Å, 1 W at 1.83 Å
O ×1 at 0.9070 0.2526 0.0851; neighbours 1 P at 1.53 Å, 1 Mn at 1.97 Å, 1 Fe at 2.17 Å
O ×1 at 0.4067 0.5451 0.7533; neighbours 1 P at 1.53 Å, 1 Fe at 2.05 Å, 1 Mn at 2.20 Å
O ×1 at 0.8265 0.6155 0.9857; neighbours 1 P at 1.61 Å, 1 W at 1.84 Å
O ×1 at 0.5447 0.7557 0.3992; neighbours 1 P at 1.53 Å, 1 Fe at 2.02 Å, 1 Mn at 2.27 Å
O ×1 at 0.7527 0.9126 0.0892; neighbours 1 P at 1.62 Å, 1 W at 1.98 Å, 1 Fe at 2.27 Å
O ×1 at 0.7530 0.4045 0.5486; neighbours 1 P at 1.54 Å, 1 Fe at 2.01 Å, 1 Mn at 2.20 Å
O ×1 at 0.0184 0.1632 0.4046; neighbours 1 P at 1.49 Å, 1 Mn at 1.98 Å
O ×1 at 0.9095 0.0900 0.7548; neighbours 1 P at 1.62 Å, 1 W at 1.95 Å, 1 Fe at 2.29 Å
O ×1 at 0.0951 0.3093 0.5450; neighbours 1 P at 1.49 Å, 1 Mn at 2.05 Å
O ×1 at 0.3066 0.5223 0.0988; neighbours 1 P at 1.49 Å, 1 Mn at 2.05 Å
O ×1 at 0.5334 0.1001 0.2995; neighbours 1 P at 1.49 Å, 1 Mn at 2.06 Å
Volume 441.1 Å³ per formula unit, formation energy -1888 kcal/mol